Lowest-energy products of mixtures of solids, 0 K (computed, machine-learned potential)

SiBr4 + 3 Co -> 2 CoBr2 + CoSi   -59 ± 15 kJ/mol
CeBr3 + Ir: no products of lower energy found
12 Nd2Te3 + 5 Ti -> 8 Nd3Te4 + Ti5Te4   -104 ± 150 kJ/mol

* * *

EuI2 + AlI3: no products of lower energy found

3 ZnO + 2 Ac -> 3 Zn + Ac2O3
Formation energies (kJ/mol): ZnO -352.33; Ac 0.00; Zn 0.00; Ac2O3 -1765.41.
ΔE = 3×(0.00) + 1×(-1765.41) − 3×(-352.33) − 2×(0.00) ≈ -708 ± 15 kJ/mol

SnS + SrS: no products of lower energy found

PtS + Lu2S3: no products of lower energy found

CaO + Np: no products of lower energy found

2 SnS + Mo -> 2 Sn + MoS2
Formation energies (kJ/mol): SnS -102.4; Mo 0.0; Sn 0.0; MoS2 -277.9.
ΔE = 2×(0.0) + 1×(-277.9) − 2×(-102.4) − 1×(0.0) ≈ -73 ± 16 kJ/mol

SrI2 + Th: no products of lower energy found

SiBr4 + W: no products of lower energy found

* * *

3 CdBr2 + 2 Ce → 3 Cd + 2 CeBr3   -815 ± 20 kJ/mol
Cr2Te3 + Sc2Te3: no products of lower energy found
3 WCl6 + 2 Re → 2 ReCl3 + 3 WCl4   -146 ± 40 kJ/mol

* * *

3 CuO + 2 Lu ⟶ 3 Cu + Lu2O3   -15.04 ± 0.16 eV
TcBr4 + LiBr: no products of lower energy found
NiF2 + Be ⟶ Ni + BeF2   -3.89 ± 0.08 eV
Y2S3 + Np2S5: no products of lower energy found
2 Rb2S + Lu ⟶ 3 Rb + RbLuS2   -1.28 ± 0.2 eV
AsF3 + LiF: no products of lower energy found
TcF4 + 4 EuF2 ⟶ Tc + 4 EuF3   -6.55 ± 0.3 eV
Y2O3 + 2 IrO2 ⟶ Y2Ir2O7   -0.39 ± 0.18 eV

* * *

3 GeBr4 + 4 Sm -> 3 Ge + 4 SmBr3   -2279 ± 40 kJ/mol
CeI3 + Hf: no products of lower energy found
Si3N4 + Mg3N2 -> 3 MgSiN2   -276 ± 40 kJ/mol
2 CrBr3 + 3 Mn -> 2 Cr + 3 MnBr2   -373 ± 20 kJ/mol
3 PdI2 + 2 Cr -> 3 Pd + 2 CrI3   -223 ± 20 kJ/mol
IrO2 + 2 Cu -> Ir + 2 CuO   -61 ± 10 kJ/mol
TlBr3 + Gd -> Tl + GdBr3   -609 ± 10 kJ/mol
CdS + Y2S3: no products of lower energy found

* * *

DyF3 + CrF3: no products of lower energy found

Pr2Se3 + Hg: no products of lower energy found

PdTe2 + 2 Ag = Ag2Te + PdTe
Formation energies (kcal/mol): PdTe2 -25.4; Ag 0.0; Ag2Te -7.9; PdTe -17.9.
ΔE = 1×(-7.9) + 1×(-17.9) − 1×(-25.4) − 2×(0.0) ≈ 0 ± 4 kcal/mol

PtS + SrS: no products of lower energy found